Relaxed crystal structures (calculated, machine-learned potential, ±0.05 eV/atom)

NiO
Space group Fm-3m (No. 225), 8 atoms in the conventional cell
Cell: a = 4.164 Å
Ni ×4; neighbours 6 O at 2.08 Å
O ×4; neighbours 6 Ni at 2.08 Å
Volume 18.0 Å³ per formula unit, formation energy -1.230 eV/atom
Same arrangement of atoms: NaH, InN, KCl, SrS

---

Li5VO4F
Space group Cc (No. 9), 44 atoms in the conventional cell
Cell: a = 6.015 Å, b = 8.396 Å, c = 8.876 Å, β = 94.77 °
Li ×4; neighbours 3 O at 1.90–2.01 Å, 1 F at 1.99 Å
Li ×4; neighbours 3 O at 1.93–2.04 Å, 1 F at 1.96 Å
Li ×4; neighbours 3 O at 1.93–1.98 Å, 1 F at 1.96 Å
Li ×4; neighbours 1 F at 1.92 Å, 3 O at 1.93–2.01 Å
Li ×4; neighbours 3 O at 1.91–2.00 Å, 1 F at 1.95 Å
V ×4; neighbours 4 O at 1.75–1.82 Å
O ×4; neighbours 1 V at 1.75 Å, 3 Li at 1.90–1.93 Å
O ×4; neighbours 1 V at 1.82 Å, 4 Li at 1.95–2.01 Å
O ×4; neighbours 1 V at 1.80 Å, 4 Li at 1.91–2.04 Å
O ×4; neighbours 1 V at 1.79 Å, 4 Li at 1.96–2.01 Å
F ×4; neighbours 5 Li at 1.92–1.99 Å
Volume 111.7 Å³ per formula unit, formation energy -2.463 eV/atom

---

CuFe2N2
Space group P-3m1 (No. 164), 5 atoms in the conventional cell
Cell: a = 2.994 Å, c = 6.819 Å
Fe ×2; neighbours 3 N at 1.79 Å
Cu ×1; neighbours 2 N at 1.87 Å
N ×2; neighbours 3 Fe at 1.79 Å, 1 Cu at 1.87 Å
Volume 52.9 Å³ per formula unit, formation energy 0.237 eV/atom

---

CsMg6Mo
Space group I4mm (No. 107), 16 atoms in the conventional cell
Cell: a = 4.212 Å, c = 25.489 Å
Cs ×2; neighbours 8 Mg at 4.04–4.12 Å, 8 Cs at 4.21–5.96 Å
Mg ×2; neighbours 8 Mg at 2.95 Å, 4 Mo at 2.98 Å
Mg ×4; neighbours 6 Mg at 2.95–2.98 Å, 2 Mo at 2.97 Å, 2 Cs at 4.12 Å
Mg ×4; neighbours 2 Mo at 2.93 Å, 8 Mg at 2.95–3.15 Å
Mg ×2; neighbours 4 Mg at 3.15 Å, 4 Cs at 4.04 Å
Mo ×2; neighbours 12 Mg at 2.93–2.98 Å
Volume 226.1 Å³ per formula unit, formation energy 0.320 eV/atom